# Relaxed crystal structures (computed, ±5 kJ/mol per atom)

### NbCoAl
Space group Amm2 (No. 38), 24 atoms in the conventional cell
Cell: a = 7.943 Å, b = 5.006 Å, c = 8.459 Å
Nb ×4 at 0.2961 0.0000 0.3340; neighbours 5 Co at 2.73–2.98 Å, 7 Al at 2.87–2.98 Å, 4 Nb at 2.95–3.24 Å
Nb ×4 at 0.1767 0.0000 0.6647; neighbours 4 Nb at 2.81–3.04 Å, 5 Al at 2.81–2.94 Å, 7 Co at 2.81–2.95 Å
Al ×4 at 0.2390 0.0000 0.9918; neighbours 4 Co at 2.39–2.45 Å, 2 Al at 2.58 Å, 6 Nb at 2.81–2.94 Å
Al ×4 at 0.5000 0.2431 0.5917; neighbours 2 Co at 2.41–2.51 Å, 4 Al at 2.43–2.58 Å, 6 Nb at 2.91–2.98 Å
Co ×2 at 0.5000 0.0000 0.8370; neighbours 6 Al at 2.41–2.51 Å, 6 Nb at 2.95–2.98 Å
Co ×4 at 0.0000 0.7595 0.4141; neighbours 4 Co at 2.39–2.60 Å, 2 Al at 2.39 Å, 6 Nb at 2.73–2.85 Å
Co ×2 at 0.0000 0.0000 0.1701; neighbours 4 Co at 2.39–2.53 Å, 2 Al at 2.42 Å, 6 Nb at 2.73–2.87 Å
Volume 42.0 Å³ per formula unit, formation energy -112 kJ/mol

### Nb4Co3Al5
Space group P-6m2 (No. 187), 12 atoms in the conventional cell
Cell: a = 5.022 Å, c = 7.951 Å
Nb ×2 at 0.0000 0.0000 0.7014; neighbours 3 Co at 2.74 Å, 9 Al at 2.96–2.98 Å, 4 Nb at 3.06–3.20 Å
Nb ×2 at 0.3333 0.6667 0.8229; neighbours 4 Nb at 2.82–3.06 Å, 6 Co at 2.88 Å, 6 Al at 2.93 Å
Al ×3 at 0.4964 0.5036 0.5000; neighbours 6 Al at 2.46–2.64 Å, 6 Nb at 2.93–2.98 Å
Al ×2 at 0.6667 0.3333 0.2256; neighbours 3 Co at 2.36 Å, 3 Al at 2.64 Å, 6 Nb at 2.93–2.96 Å
Co ×3 at 0.8427 0.1573 0.0000; neighbours 2 Al at 2.36 Å, 4 Co at 2.37–2.65 Å, 6 Nb at 2.74–2.88 Å
Volume 173.7 Å³ per formula unit, formation energy -391 kJ/mol

### Nb3Co8Al
Space group R3m (No. 160), 36 atoms in the conventional cell
Cell: a = 4.729 Å, c = 23.214 Å
Nb ×3 at 0.0000 0.0000 0.3774; neighbours 12 Co at 2.74–2.82 Å, 4 Nb at 2.91–2.94 Å
Nb ×3 at 0.3333 0.6667 0.6635; neighbours 12 Co at 2.74–2.84 Å, 1 Al at 2.87 Å, 3 Nb at 2.94 Å
Nb ×3 at 0.0000 0.0000 0.5027; neighbours 12 Co at 2.73–2.81 Å, 3 Al at 2.86 Å, 1 Nb at 2.91 Å
Al ×3 at 0.3333 0.6667 0.5397; neighbours 12 Co at 2.74–2.80 Å, 4 Nb at 2.86 Å
Co ×9 at 0.3358 0.1679 0.6041; neighbours 6 Co at 2.35–2.38 Å, 4 Nb at 2.73–2.82 Å, 2 Al at 2.80 Å
Co ×9 at 0.0005 0.5003 0.4373; neighbours 6 Co at 2.36–2.38 Å, 1 Al at 2.74 Å, 5 Nb at 2.74–2.84 Å
Co ×3 at 0.6667 0.3333 0.5213; neighbours 6 Co at 2.35–2.38 Å, 3 Al at 2.76 Å, 3 Nb at 2.76 Å
Co ×3 at 0.3333 0.6667 0.3542; neighbours 6 Co at 2.36 Å, 6 Nb at 2.78 Å
Volume 149.8 Å³ per formula unit, formation energy -228 kJ/mol
Same arrangement of atoms: Zr3Fe8Si, Dy3TmMn8, Zr3TiFe8, Hf3TiV8

### NdCo4Al
Space group P-6m2 (No. 187), 6 atoms in the conventional cell
Cell: a = 5.120 Å, c = 3.892 Å
Nd ×1 at 0.3333 0.6667 0.0000; neighbours 3 Al at 2.96 Å, 15 Co at 2.96–3.22 Å, 2 Nd at 3.89 Å
Al ×1 at 0.6667 0.3333 0.0000; neighbours 9 Co at 2.46–2.96 Å, 3 Nd at 2.96 Å
Co ×1 at 0.0000 0.0000 0.0000; neighbours 6 Co at 2.43 Å, 3 Nd at 2.96 Å, 3 Al at 2.96 Å
Co ×3 at 0.3273 0.1637 0.5000; neighbours 6 Co at 2.43–2.61 Å, 2 Al at 2.46 Å, 4 Nd at 3.22 Å
Volume 88.4 Å³ per formula unit, formation energy -114 kJ/mol
Same arrangement of atoms: NdCu4Al, DyCu4Al, GdFeNi4, YCo4Si

### NdCoAl4
Space group Pmma (No. 51), 12 atoms in the conventional cell
Cell: a = 7.597 Å, b = 4.025 Å, c = 6.825 Å
Nd ×2 at 0.7500 0.0000 0.8828; neighbours 4 Co at 2.93–4.03 Å, 12 Al at 3.07–3.25 Å, 4 Nd at 4.03–4.12 Å
Al ×2 at 0.5000 0.0000 0.5000; neighbours 2 Co at 2.29 Å, 8 Al at 2.78–2.93 Å, 2 Nd at 3.23 Å
Al ×2 at 0.7500 0.5000 0.5438; neighbours 2 Co at 2.56 Å, 8 Al at 2.73–2.99 Å, 2 Nd at 3.07 Å
Al ×4 at 0.0686 0.5000 0.8019; neighbours 2 Co at 2.56 Å, 6 Al at 2.73–2.99 Å, 4 Nd at 3.20–3.25 Å
Co ×2 at 0.7500 0.0000 0.3128; neighbours 8 Al at 2.29–2.56 Å, 4 Nd at 2.93–4.03 Å
Volume 104.3 Å³ per formula unit, formation energy -319 kJ/mol

### CoNd3AlS7
Space group P6_3 (No. 173), 24 atoms in the conventional cell
Cell: a = 9.828 Å, c = 6.010 Å
Nd ×6 at 0.2272 0.3740 0.7631; neighbours 8 S at 2.81–3.58 Å
Al ×2 at 0.3333 0.6667 0.3405; neighbours 4 S at 2.20–2.24 Å
Co ×2 at 0.0000 0.0000 0.9615; neighbours 6 S at 2.47–2.55 Å
S ×6 at 0.1403 0.2346 0.2016; neighbours 2 Co at 2.47–2.55 Å, 4 Nd at 2.81–3.58 Å
S ×6 at 0.0942 0.5199 0.4887; neighbours 1 Al at 2.24 Å, 3 Nd at 2.81–2.99 Å
S ×2 at 0.3333 0.6667 0.9739; neighbours 1 Al at 2.20 Å, 3 Nd at 2.82 Å
Volume 251.3 Å³ per formula unit, formation energy -2184 kJ/mol
Same arrangement of atoms: Pr3GaFeS7, MgLa3AlS7, Gd3AlVS7, Nd3GaFeS7

### CoNi6Al
Space group P4/mmm (No. 123), 8 atoms in the conventional cell
Cell: a = 3.517 Å, c = 7.057 Å
Al ×1 at 0.0000 0.0000 0.0000; neighbours 12 Ni at 2.49–2.51 Å
Co ×1 at 0.0000 0.0000 0.5000; neighbours 12 Ni at 2.47–2.49 Å
Ni ×1 at 0.5000 0.5000 0.0000; neighbours 4 Al at 2.49 Å, 8 Ni at 2.51 Å
Ni ×1 at 0.5000 0.5000 0.5000; neighbours 8 Ni at 2.47 Å, 4 Co at 2.49 Å
Ni ×4 at 0.5000 0.0000 0.2545; neighbours 8 Ni at 2.47–2.51 Å, 2 Co at 2.47 Å, 2 Al at 2.51 Å
Volume 87.3 Å³ per formula unit, formation energy -154 kJ/mol
Same arrangement of atoms: CrMnPt6, Ni6PdAl, Ni6CuAl, Ni6AlSi

### Co2NiAl
Space group Fm-3m (No. 225), 16 atoms in the conventional cell
Cell: a = 5.643 Å
Al ×4 at 0.0000 0.5000 0.0000; neighbours 8 Co at 2.44 Å, 6 Ni at 2.82 Å
Co ×8 at 0.7500 0.7500 0.7500; neighbours 4 Al at 2.44 Å, 4 Ni at 2.44 Å, 6 Co at 2.82 Å
Ni ×4 at 0.5000 0.5000 0.0000; neighbours 8 Co at 2.44 Å, 6 Al at 2.82 Å
Volume 44.9 Å³ per formula unit, formation energy -81 kJ/mol
Same arrangement of atoms: LiTa2Os, Sc2RuOs, Co2CuGe, Ta2WOs